# Relaxed crystal structures (computed, ±1.2 kcal/mol per atom)

EuTmO3
Space group Pm-3m (No. 221), 5 atoms in the conventional cell
Cell: a = 4.198 Å
Eu ×1 at 0.5000 0.5000 0.5000
Tm ×1 at 0.0000 0.0000 0.0000
O ×3 at 0.0000 0.0000 0.5000
Volume 74.0 Å³ per formula unit, formation energy -353 kcal/mol
Same arrangement of atoms: KTbO3, CsSeBr3, CsMgO3, RbCaO3

---

Mg2Ho
Space group P6_3/mmc (No. 194), 12 atoms in the conventional cell
Cell: a = 6.003 Å, c = 9.730 Å
Ho ×4 at 0.3333 0.6667 0.9364
Mg ×6 at 0.8292 0.6584 0.7500
Mg ×2 at 0.0000 0.0000 0.0000
Volume 75.9 Å³ per formula unit, formation energy -7 kcal/mol
Same arrangement of atoms: Mg2La, SrMg2, Mg2Y, YZn2